## Relaxed crystal structures (computed, from a machine-learned potential, ±0.05 eV per atom)

Sn4SF6
Space group Cmc2_1 (No. 36), 44 atoms in the conventional cell
Cell: a = 8.506 Å, b = 12.362 Å, c = 8.778 Å
Sn ×4 at 0.5000 0.1857 0.1418; neighbours 3 F at 2.12–2.31 Å, 1 S at 2.54 Å
Sn ×8 at 0.7262 0.0802 0.6755; neighbours 4 F at 2.09–2.49 Å, 1 S at 3.06 Å
Sn ×4 at 0.5000 0.3434 0.5566; neighbours 4 F at 2.19–2.60 Å, 1 S at 2.51 Å
S ×4 at 0.5000 0.1613 0.4289; neighbours 4 Sn at 2.51–3.06 Å
F ×8 at 0.8204 0.1003 0.8972; neighbours 2 Sn at 2.12–2.19 Å
F ×4 at 0.5000 0.3567 0.1257; neighbours 3 Sn at 2.12–2.49 Å
F ×8 at 0.7469 0.2490 0.6713; neighbours 3 Sn at 2.09–2.60 Å
F ×4 at 0.5000 0.1189 0.7785; neighbours 2 Sn at 2.18 Å
Volume 230.7 Å³ per formula unit, formation energy -21.46 eV per formula unit

ZrTiAu2
Space group Fmmm (No. 69), 16 atoms in the conventional cell
Cell: a = 6.574 Å, b = 6.602 Å, c = 6.727 Å
Zr ×4 at 0.5000 0.0000 0.0000; neighbours 8 Au at 2.87 Å, 6 Ti at 3.29–3.36 Å
Ti ×4 at 0.5000 0.0000 0.5000; neighbours 8 Au at 2.87 Å, 6 Zr at 3.29–3.36 Å
Au ×8 at 0.7500 0.7500 0.7500; neighbours 4 Zr at 2.87 Å, 4 Ti at 2.87 Å, 6 Au at 3.29–3.36 Å
Volume 73.0 Å³ per formula unit, formation energy -1.55 eV per formula unit